## Crystal structures of Li3SbO3 (calculated, from a machine-learned potential, ±1.1 kcal/mol)

1) I-43m, 78.3 Å³ per formula unit, relative energy 0.0 kcal/mol; a = 8.556 Å
   Li (0.377, 0.377, 0.912): 5 O at 1.89–2.19 Å
   Sb (0.141, 0.141, 0.859): 3 O at 1.93 Å
   O (0.629, 0.867, 0.371): 5 Li at 1.89–2.19 Å, 1 Sb at 1.93 Å

2) P2_13, 88.4 Å³ per formula unit, relative energy 16.4 kcal/mol; a = 7.070 Å
   Li (0.467, 0.467, 0.467): 3 O at 1.86 Å
   Li (0.764, 0.736, 0.264): 3 O at 2.00 Å
   Li (0.746, 0.246, 0.254): 3 O at 2.14 Å
   Sb (0.521, 0.479, 0.979): 3 O at 1.94 Å
   O (0.491, 0.741, 0.903): 3 Li at 1.86–2.14 Å, 1 Sb at 1.94 Å

---

## Crystal structures of Li3SbP2O8 (±2 kcal/mol)

a) P1, 159.4 Å³ per formula unit, energy above the lowest 0.0 kcal/mol
   Li: 3 to 5 O at 1.86–2.40 Å
   Sb: 3 to 4 O at 1.97–2.35 Å, 0 to 1 P at 2.95 Å
   P: 4 O at 1.50–1.59 Å, 0 to 1 Sb at 2.95 Å
   O: 1 P at 1.50–1.59 Å, 0 to 3 Li at 1.86–2.40 Å, 0 to 1 Sb at 1.97–2.35 Å
b) P2_1/c, 154.2 Å³ per formula unit, energy above the lowest 9.4 kcal/mol
   Li: 4 to 6 O at 1.88–2.48 Å
   Sb: 4 O at 2.01–2.27 Å
   P: 4 O at 1.50–1.60 Å
   O: 1 P at 1.50–1.60 Å, 0 to 1 Sb at 2.01–2.27 Å, 1 to 3 Li at 1.88–2.48 Å
c) R3, 154.6 Å³ per formula unit, energy above the lowest 17.9 kcal/mol
   Li: 4 to 6 O at 1.90–2.32 Å
   Sb: 3 to 6 O at 2.02–2.34 Å
   P: 4 O at 1.50–1.60 Å
   O: 1 P at 1.50–1.60 Å, 0 to 1 Sb at 2.02–2.34 Å, 1 to 4 Li at 1.90–2.32 Å